Crystal structures (computed, ±0.05 eV/atom)

Ag2Mn3V3O12
Space group Cc (No. 9), 80 atoms in the conventional cell
Cell: a = 11.836 Å, b = 13.149 Å, c = 6.786 Å, β = 111.50 °
Mn ×4 at 0.4972 0.7702 0.7474; neighbours 6 O at 2.11–2.23 Å
Mn ×4 at 0.2114 0.1558 0.6273; neighbours 6 O at 2.08–2.30 Å
Mn ×4 at 0.7950 0.1655 0.8886; neighbours 6 O at 1.90–2.20 Å
V ×4 at 0.5069 0.7941 0.2509; neighbours 4 O at 1.68–1.79 Å
V ×4 at 0.2258 0.8870 0.6179; neighbours 4 O at 1.70–1.73 Å
V ×4 at 0.7705 0.8892 0.8803; neighbours 4 O at 1.67–1.76 Å
Ag ×4 at 0.4970 0.0035 0.5006; neighbours 6 O at 2.41–2.56 Å
Ag ×4 at 0.4998 0.4942 0.7542; neighbours 4 O at 2.41–2.45 Å
O ×4 at 0.1563 0.0042 0.6030; neighbours 1 V at 1.73 Å, 1 Mn at 2.08 Å, 2 Ag at 2.41–2.43 Å
O ×4 at 0.8407 0.0051 0.9043; neighbours 1 V at 1.72 Å, 1 Mn at 2.17 Å, 2 Ag at 2.43–2.45 Å
O ×4 at 0.6555 0.6767 0.8818; neighbours 1 V at 1.73 Å, 2 Mn at 2.08–2.14 Å
O ×4 at 0.3330 0.6717 0.6284; neighbours 1 V at 1.76 Å, 2 Mn at 1.98–2.23 Å
O ×4 at 0.2138 0.8182 0.8243; neighbours 1 V at 1.72 Å, 2 Mn at 2.10–2.20 Å
O ×4 at 0.7843 0.8197 0.6689; neighbours 1 V at 1.76 Å, 2 Mn at 1.96–2.30 Å
O ×4 at 0.3762 0.8978 0.6644; neighbours 1 V at 1.70 Å, 1 Mn at 2.14 Å, 2 Ag at 2.52–2.56 Å
O ×4 at 0.6213 0.9033 0.8231; neighbours 1 V at 1.67 Å, 1 Mn at 2.22 Å, 2 Ag at 2.52–2.53 Å
O ×4 at 0.5336 0.7259 0.4775; neighbours 1 V at 1.71 Å, 2 Mn at 2.11–2.18 Å
O ×4 at 0.4564 0.7192 0.0150; neighbours 1 V at 1.79 Å, 2 Mn at 1.92–2.15 Å
O ×4 at 0.6281 0.8706 0.2595; neighbours 1 V at 1.74 Å, 1 Mn at 1.90 Å, 1 Ag at 2.50 Å
O ×4 at 0.3974 0.8786 0.2327; neighbours 1 V at 1.68 Å, 1 Mn at 2.10 Å, 1 Ag at 2.41 Å
Volume 245.7 Å³ per formula unit, formation energy -2.014 eV/atom

---

BaZnNd2S5
Space group I4/mcm (No. 140), 36 atoms in the conventional cell
Cell: a = 7.782 Å, c = 13.539 Å
Ba ×4 at 0.0000 0.0000 0.2500; neighbours 10 S at 3.35–3.38 Å
Nd ×8 at 0.6612 0.8388 0.5000; neighbours 8 S at 2.75–3.03 Å
Zn ×4 at 0.0000 0.5000 0.2500; neighbours 4 S at 2.29 Å
S ×16 at 0.8493 0.3493 0.1337; neighbours 1 Zn at 2.29 Å, 3 Nd at 2.75–3.03 Å, 2 Ba at 3.35 Å
S ×4 at 0.5000 0.5000 0.0000; neighbours 4 Nd at 2.92 Å, 2 Ba at 3.38 Å
Volume 205.0 Å³ per formula unit, formation energy -2.135 eV/atom
Same arrangement of atoms: BaNd2MnS5, BaZnCe2S5, BaCe2FeS5, BaZnNd2O5

---

Ba3Sb4O
Space group P2_1/c (No. 14), 32 atoms in the conventional cell
Cell: a = 6.942 Å, b = 12.726 Å, c = 12.871 Å, β = 112.26 °
Ba ×4 at 0.6902 0.2315 0.0200; neighbours 1 O at 2.45 Å, 8 Sb at 3.52–3.90 Å
Ba ×4 at 0.2962 0.4405 0.0476; neighbours 2 O at 2.50–2.54 Å, 6 Sb at 3.62–4.09 Å
Ba ×4 at 0.1109 0.9472 0.2215; neighbours 1 O at 2.48 Å, 8 Sb at 3.58–3.74 Å
Sb ×4 at 0.4321 0.9843 0.8434; neighbours 2 Sb at 2.85 Å, 5 Ba at 3.53–3.90 Å
Sb ×4 at 0.7778 0.6552 0.4390; neighbours 2 Sb at 2.84–2.86 Å, 5 Ba at 3.62–3.73 Å
Sb ×4 at 0.8470 0.3428 0.8143; neighbours 2 Sb at 2.85–2.94 Å, 6 Ba at 3.52–3.74 Å
Sb ×4 at 0.7932 0.7699 0.7342; neighbours 2 Sb at 2.84–2.94 Å, 6 Ba at 3.58–4.09 Å
O ×4 at 0.3300 0.9131 0.4211; neighbours 4 Ba at 2.45–2.54 Å
Volume 263.1 Å³ per formula unit, formation energy -1.377 eV/atom

---

MgTmRh2
Space group Fm-3m (No. 225), 16 atoms in the conventional cell
Cell: a = 6.443 Å
Tm ×4 at 0.5000 0.0000 0.5000; neighbours 8 Rh at 2.79 Å, 6 Mg at 3.22 Å, 12 Tm at 4.56 Å
Mg ×4 at 0.5000 0.5000 0.5000; neighbours 8 Rh at 2.79 Å, 6 Tm at 3.22 Å
Rh ×8 at 0.7500 0.2500 0.7500; neighbours 4 Mg at 2.79 Å, 4 Tm at 2.79 Å, 6 Rh at 3.22 Å
Volume 66.9 Å³ per formula unit, formation energy -0.728 eV/atom
Same arrangement of atoms: HoErRh2, YbSmRh2, PmRh2Hg, SrIr2Ni

---

NaLi2FeCPO7
Space group P1 (No. 1), 26 atoms in the conventional cell
Cell: a = 5.036 Å, b = 6.435 Å, c = 8.527 Å, α = 92.90 °, β = 93.28 °, γ = 91.57 °
Na ×1 at 0.7609 0.2746 0.9121; neighbours 6 O at 2.18–2.69 Å
Na ×1 at 0.7501 0.4968 0.2613; neighbours 7 O at 2.27–2.84 Å
Li ×1 at 0.2262 0.0523 0.7090; neighbours 4 O at 2.02–2.07 Å
Li ×1 at 0.2511 0.5026 0.7362; neighbours 5 O at 2.08–2.30 Å
Li ×1 at 0.7647 0.9577 0.2822; neighbours 4 O at 1.97–2.15 Å
Li ×1 at 0.2321 0.7963 0.0898; neighbours 3 O at 1.95–2.02 Å
Fe ×1 at 0.7915 0.7512 0.6619; neighbours 6 O at 2.02–2.36 Å
Fe ×1 at 0.2220 0.2334 0.3416; neighbours 6 O at 2.00–2.32 Å
P ×1 at 0.7246 0.2422 0.5824; neighbours 4 O at 1.52–1.55 Å
P ×1 at 0.2962 0.7485 0.4185; neighbours 4 O at 1.53–1.55 Å
C ×1 at 0.6942 0.7489 0.9606; neighbours 3 O at 1.28 Å
C ×1 at 0.2799 0.2458 0.0403; neighbours 3 O at 1.28 Å
O ×1 at 0.2920 0.2636 0.8912; neighbours 1 C at 1.29 Å, 2 Li at 2.02–2.08 Å, 2 Na at 2.36–2.69 Å
O ×1 at 0.9410 0.7500 0.9297; neighbours 1 C at 1.29 Å, 1 Li at 1.95 Å, 1 Fe at 2.36 Å
O ×1 at 0.5166 0.7272 0.8451; neighbours 1 C at 1.29 Å, 1 Li at 2.09 Å, 1 Fe at 2.15 Å
O ×1 at 0.8158 0.0660 0.6871; neighbours 1 P at 1.54 Å, 1 Fe at 2.03 Å, 1 Li at 2.07 Å, 1 Na at 2.32 Å
O ×1 at 0.8455 0.4414 0.6688; neighbours 1 P at 1.54 Å, 1 Fe at 2.02 Å, 1 Li at 2.11 Å, 1 Na at 2.44 Å
O ×1 at 0.4174 0.2493 0.5723; neighbours 1 P at 1.55 Å, 2 Li at 2.03–2.30 Å, 1 Fe at 2.15 Å
O ×1 at 0.1868 0.7715 0.5818; neighbours 1 P at 1.53 Å, 2 Li at 2.06–2.25 Å, 1 Fe at 2.14 Å
O ×1 at 0.8235 0.2149 0.4172; neighbours 1 P at 1.52 Å, 1 Li at 1.97 Å, 1 Fe at 2.14 Å, 1 Na at 2.33 Å
O ×1 at 0.6024 0.7670 0.4351; neighbours 1 P at 1.54 Å, 1 Li at 2.03 Å, 1 Fe at 2.11 Å, 1 Na at 2.39 Å
O ×1 at 0.2088 0.5431 0.3302; neighbours 1 P at 1.53 Å, 1 Fe at 2.00 Å, 2 Na at 2.36–2.84 Å
O ×1 at 0.1877 0.9171 0.3097; neighbours 1 P at 1.55 Å, 2 Li at 2.02–2.15 Å, 1 Fe at 2.04 Å
O ×1 at 0.4921 0.2409 0.1305; neighbours 1 C at 1.28 Å, 2 Na at 2.27–2.38 Å, 1 Fe at 2.32 Å
O ×1 at 0.0553 0.2301 0.1035; neighbours 1 C at 1.28 Å, 1 Fe at 2.15 Å, 2 Na at 2.18–2.70 Å
O ×1 at 0.6216 0.7674 0.1020; neighbours 1 C at 1.28 Å, 2 Li at 1.97–2.00 Å, 1 Na at 2.34 Å
Volume 137.7 Å³ per formula unit, formation energy -2.198 eV/atom

---

Ni3P4O16
Space group C2/c (No. 15), 92 atoms in the conventional cell
Cell: a = 19.419 Å, b = 6.065 Å, c = 10.465 Å, β = 90.48 °
Ni ×8 at 0.1627 0.5059 0.7500; neighbours 6 O at 1.86–1.91 Å
Ni ×4 at 0.2500 0.7500 0.5000; neighbours 6 O at 1.92–2.03 Å
P ×8 at 0.2964 0.4944 0.2513; neighbours 4 O at 1.51–1.59 Å
P ×8 at 0.0963 0.3471 0.9987; neighbours 4 O at 1.50–1.55 Å
O ×8 at 0.1534 0.1803 0.9984; neighbours 1 P at 1.50 Å, 1 Ni at 1.92 Å
O ×8 at 0.2598 0.0294 0.8586; neighbours 1 P at 1.59 Å, 2 Ni at 1.90–2.01 Å
O ×8 at 0.4068 0.9793 0.3754; neighbours 1 P at 1.54 Å, 1 Ni at 1.88 Å
O ×8 at 0.3427 0.3098 0.7297; neighbours 1 P at 1.51 Å, 1 Ni at 1.86 Å
O ×8 at 0.0226 0.7502 0.4835; neighbours 1 P at 1.55 Å
O ×8 at 0.4038 0.0009 0.1203; neighbours 1 P at 1.55 Å, 1 Ni at 1.88 Å
O ×8 at 0.2590 0.0198 0.1398; neighbours 1 P at 1.58 Å, 2 Ni at 1.91–2.03 Å
O ×8 at 0.1573 0.2019 0.7281; neighbours 1 P at 1.51 Å, 1 Ni at 1.86 Å
Volume 308.1 Å³ per formula unit, formation energy -1.575 eV/atom

---

Re2RhPt
Space group I4/mmm (No. 139), 8 atoms in the conventional cell
Cell: a = 3.786 Å, c = 7.970 Å
Re ×4 at 0.5000 0.0000 0.7500; neighbours 4 Re at 2.68 Å, 4 Pt at 2.75 Å, 4 Rh at 2.75 Å
Pt ×2 at 0.0000 0.0000 0.0000; neighbours 4 Rh at 2.68 Å, 8 Re at 2.75 Å
Rh ×2 at 0.5000 0.5000 0.0000; neighbours 4 Pt at 2.68 Å, 8 Re at 2.75 Å
Volume 57.1 Å³ per formula unit, formation energy -0.039 eV/atom
Same arrangement of atoms: NaIn2Sn, Co2NiGa, CdTl2Bi

---

Na3ErV2O8
Space group P2_1/c (No. 14), 28 atoms in the conventional cell
Cell: a = 5.461 Å, b = 9.724 Å, c = 8.775 Å, β = 125.65 °
Na ×4 at 0.7027 0.1427 0.7085; neighbours 6 O at 2.35–3.04 Å
Na ×2 at 0.0000 0.5000 0.0000; neighbours 6 O at 2.26–2.80 Å
Er ×2 at 0.5000 0.0000 0.0000; neighbours 6 O at 2.23–2.26 Å
V ×4 at 0.7916 0.6821 0.2771; neighbours 4 O at 1.66–1.75 Å
O ×4 at 0.1352 0.6300 0.4717; neighbours 1 V at 1.72 Å, 1 Er at 2.25 Å, 1 Na at 2.40 Å
O ×4 at 0.2677 0.4016 0.9065; neighbours 1 V at 1.66 Å, 3 Na at 2.26–2.59 Å
O ×4 at 0.5045 0.8615 0.7987; neighbours 1 V at 1.74 Å, 1 Er at 2.23 Å, 2 Na at 2.39–2.80 Å
O ×4 at 0.8055 0.6420 0.7431; neighbours 1 V at 1.75 Å, 1 Er at 2.26 Å, 3 Na at 2.31–3.04 Å
Volume 189.3 Å³ per formula unit, formation energy -2.702 eV/atom